Relaxed crystal structures (computed, machine-learned potential, ±1.2 kcal/mol per atom)

### SrMg14Hf
Space group P4/mmm (No. 123), 16 atoms in the conventional cell
Cell: a = 6.793 Å, c = 8.244 Å
Sr ×1 at 0.0000 0.0000 0.0000; neighbours 14 Mg at 3.33–4.12 Å
Hf ×1 at 0.5000 0.5000 0.0000; neighbours 12 Mg at 3.12–3.40 Å
Mg ×1 at 0.0000 0.0000 0.5000; neighbours 12 Mg at 3.22–3.40 Å, 2 Sr at 4.12 Å
Mg ×1 at 0.5000 0.5000 0.5000; neighbours 12 Mg at 3.00–3.40 Å
Mg ×2 at 0.5000 0.0000 0.0000; neighbours 8 Mg at 3.22 Å, 2 Hf at 3.40 Å, 2 Sr at 3.40 Å
Mg ×2 at 0.5000 0.0000 0.5000; neighbours 12 Mg at 3.11–3.40 Å
Mg ×8 at 0.2648 0.7352 0.2603; neighbours 8 Mg at 3.00–3.22 Å, 1 Hf at 3.12 Å, 1 Sr at 3.33 Å
Volume 380.4 Å³ per formula unit, formation energy 21 kcal/mol

---

### Hg3C2N4Cl2
Space group Pca2_1 (No. 29), 44 atoms in the conventional cell
Cell: a = 6.995 Å, b = 10.680 Å, c = 10.522 Å
Hg ×4 at 0.7282 0.2958 0.8583; neighbours 2 N at 2.10 Å, 3 Cl at 2.81–2.94 Å
Hg ×4 at 0.2876 0.4121 0.0435; neighbours 2 N at 2.10–2.13 Å, 2 Cl at 2.67–2.84 Å
Hg ×4 at 0.5121 0.9462 0.9960; neighbours 3 N at 2.04–2.84 Å, 3 Cl at 2.92–3.04 Å
C ×4 at 0.8944 0.5447 0.2975; neighbours 2 N at 1.20–1.26 Å
C ×4 at 0.6563 0.0590 0.2400; neighbours 2 N at 1.19–1.26 Å
N ×4 at 0.6499 0.1165 0.3442; neighbours 1 C at 1.26 Å, 2 Hg at 2.07–2.10 Å
N ×4 at 0.4561 0.3980 0.2080; neighbours 1 C at 1.20 Å, 1 Hg at 2.10 Å
N ×4 at 0.1813 0.9969 0.1431; neighbours 1 C at 1.19 Å, 2 Hg at 2.04–2.84 Å
N ×4 at 0.8438 0.4845 0.3945; neighbours 1 C at 1.26 Å, 2 Hg at 2.11–2.13 Å
Cl ×4 at 0.1358 0.2008 0.4176; neighbours 4 Hg at 2.67–3.04 Å
Cl ×4 at 0.4297 0.6997 0.1032; neighbours 4 Hg at 2.84–2.94 Å
Volume 196.5 Å³ per formula unit, formation energy 39 kcal/mol

---

### W2H2O7
Space group Cc (No. 9), 44 atoms in the conventional cell
Cell: a = 8.322 Å, b = 11.745 Å, c = 6.334 Å, β = 120.54 °
H ×4 at 0.1005 0.6097 0.7371; neighbours 1 O at 0.99 Å
H ×4 at 0.4513 0.6663 0.7255; neighbours 1 O at 0.99 Å
W ×4 at 0.8113 0.7318 0.5156; neighbours 6 O at 1.73–2.17 Å
W ×4 at 0.8830 0.9582 0.8357; neighbours 7 O at 1.71–2.32 Å
O ×4 at 0.3839 0.7874 0.8054; neighbours 1 W at 1.73 Å
O ×4 at 0.6506 0.9916 0.6671; neighbours 1 W at 1.71 Å
O ×4 at 0.6862 0.3916 0.9964; neighbours 2 W at 1.75–2.32 Å
O ×4 at 0.9102 0.9060 0.5495; neighbours 3 W at 2.03–2.17 Å
O ×4 at 0.0731 0.6835 0.7890; neighbours 1 H at 0.99 Å, 2 W at 2.02–2.06 Å
O ×4 at 0.4643 0.5855 0.6909; neighbours 1 H at 0.99 Å, 2 W at 2.04–2.06 Å
O ×4 at 0.8327 0.8030 0.8122; neighbours 2 W at 1.86–1.98 Å
Volume 133.3 Å³ per formula unit, formation energy -450 kcal/mol

---

### HgH12C12N2S2O4
Space group I4_1/acd (No. 142), 528 atoms in the conventional cell, origin choice 2
Cell: a = 15.328 Å, c = 24.681 Å
Hg ×16 at 0.7500 0.2500 0.2500
H ×32 at 0.0260 0.3750 0.1785
H ×32 at 0.0896 0.4558 0.2123
H ×32 at 0.0890 0.4510 0.1407
H ×32 at 0.9364 0.6315 0.1673
H ×32 at 0.0129 0.5953 0.1176
H ×32 at 0.0484 0.6152 0.1847
C ×32 at 0.8539 0.3965 0.1973
C ×32 at 0.8952 0.4760 0.1832
C ×32 at 0.8087 0.5221 0.1829
C ×32 at 0.7677 0.4352 0.1974
C ×32 at 0.0495 0.4418 0.1769
C ×32 at 0.9941 0.5921 0.1601
S ×32 at 0.8847 0.2918 0.2117
N ×32 at 0.9754 0.5017 0.1745
O ×32 at 0.7846 0.5964 0.1753
O ×32 at 0.6947 0.4063 0.2067
Volume 362.4 Å³ per formula unit, formation energy -136 kcal/mol

Relaxed crystal structure (±1.5 kcal/mol per atom)

### PuZr
Space group R-3m (No. 166), 6 atoms in the conventional cell
Cell: a = 3.247 Å, c = 15.908 Å
Pu ×3 at 0.0000 0.0000 0.0000; neighbours 6 Pu at 3.25 Å, 6 Zr at 3.25 Å
Zr ×3 at 0.3333 0.6667 0.1667; neighbours 6 Zr at 3.25 Å, 6 Pu at 3.25 Å
Volume 48.4 Å³ per formula unit, formation energy 2 kcal/mol
Same arrangement of atoms: IrPt, NiZn, YbEu, FeRh